Crystal structures (computed, ±0.05 eV/atom)

Sr2EuSbO6
Space group Fm-3m (No. 225), 40 atoms in the conventional cell
Cell: a = 8.352 Å
Sr ×8 at 0.7500 0.7500 0.7500; neighbours 12 O at 2.96 Å
Eu ×4 at 0.5000 0.0000 0.0000; neighbours 6 O at 2.22 Å
Sb ×4 at 0.0000 0.5000 0.5000; neighbours 6 O at 1.96 Å
O ×24 at 0.7655 0.0000 0.0000; neighbours 1 Sb at 1.96 Å, 1 Eu at 2.22 Å, 4 Sr at 2.96 Å
Volume 145.7 Å³ per formula unit, formation energy -2.828 eV/atom
Same arrangement of atoms: Rb2NaAsBr6, K2NaAuCl6, Ba2YbUO6, K2TlYF6

Na2HC2O4
Space group P2_12_12 (No. 18), 18 atoms in the conventional cell
Cell: a = 8.024 Å, b = 8.268 Å, c = 3.264 Å
Na ×4 at 0.2563 0.7899 0.3883; neighbours 6 O at 2.41–2.53 Å
H ×2 at 0.0000 0.0000 0.3349
C ×4 at 0.0726 0.5601 0.9950; neighbours 2 O at 1.26 Å, 1 C at 1.53 Å
O ×4 at 0.7911 0.4902 0.1356; neighbours 1 C at 1.26 Å, 3 Na at 2.41–2.51 Å
O ×4 at 0.0443 0.7000 0.8618; neighbours 1 C at 1.26 Å, 3 Na at 2.42–2.53 Å
Volume 108.3 Å³ per formula unit, formation energy -1.221 eV/atom

Li5TlIn
Space group R3m (No. 160), 21 atoms in the conventional cell
Cell: a = 4.642 Å, c = 20.084 Å
Li ×3 at 0.3333 0.6667 0.3132; neighbours 5 Li at 2.80–2.92 Å, 3 In at 2.88 Å, 3 Tl at 3.28 Å
Li ×3 at 0.3333 0.6667 0.0197; neighbours 5 Li at 2.80–2.97 Å, 3 Tl at 2.89 Å, 3 In at 3.25 Å
Li ×3 at 0.3333 0.6667 0.1678; neighbours 8 Li at 2.81–2.97 Å, 3 In at 3.27 Å, 3 Tl at 3.28 Å
Li ×3 at 0.6667 0.3333 0.1208; neighbours 1 In at 2.82 Å, 4 Li at 2.83 Å, 3 Tl at 2.84 Å
Li ×3 at 0.0000 0.0000 0.2106; neighbours 1 Tl at 2.75 Å, 4 Li at 2.81–2.86 Å, 3 In at 2.87 Å
Tl ×3 at 0.0000 0.0000 0.0737; neighbours 13 Li at 2.75–3.28 Å, 1 In at 2.93 Å
In ×3 at 0.6667 0.3333 0.2612; neighbours 13 Li at 2.82–3.27 Å, 1 Tl at 2.93 Å
Volume 125.0 Å³ per formula unit, formation energy -0.278 eV/atom

CePtSn
Space group P-62m (No. 189), 9 atoms in the conventional cell
Cell: a = 7.526 Å, c = 4.122 Å
Ce ×3 at 0.4105 0.4105 0.0000; neighbours 5 Pt at 3.07–3.09 Å, 6 Sn at 3.27–3.40 Å, 6 Ce at 3.94–4.12 Å
Sn ×3 at 0.0000 0.2527 0.5000; neighbours 4 Pt at 2.80–2.86 Å, 6 Ce at 3.27–3.40 Å, 2 Sn at 3.29 Å
Pt ×2 at 0.3333 0.6667 0.5000; neighbours 3 Sn at 2.86 Å, 6 Ce at 3.07 Å
Pt ×1 at 0.0000 0.0000 0.0000; neighbours 6 Sn at 2.80 Å, 3 Ce at 3.09 Å
Volume 67.4 Å³ per formula unit, formation energy -1.146 eV/atom
Same arrangement of atoms: MgLaAu, HoRhIn, UPdIn, HoNiSn

HoWClO4
Space group C2/m (No. 12), 28 atoms in the conventional cell
Cell: a = 10.183 Å, b = 7.235 Å, c = 6.823 Å, β = 107.33 °
Ho ×4 at 0.7789 0.0000 0.8864; neighbours 6 O at 2.27–2.60 Å, 2 Cl at 2.69–2.72 Å
W ×4 at 0.6368 0.0000 0.2671; neighbours 4 O at 1.75–1.79 Å
Cl ×4 at 0.9897 0.0000 0.2358; neighbours 2 Ho at 2.69–2.72 Å
O ×4 at 0.7039 0.0000 0.5354; neighbours 1 W at 1.75 Å, 1 Ho at 2.29 Å
O ×4 at 0.5445 0.0000 0.8041; neighbours 1 W at 1.76 Å, 1 Ho at 2.28 Å
O ×8 at 0.2996 0.8092 0.8457; neighbours 1 W at 1.79 Å, 2 Ho at 2.27–2.60 Å
Volume 120.0 Å³ per formula unit, formation energy -2.784 eV/atom

Fe3OF7
Space group Cc (No. 9), 44 atoms in the conventional cell
Cell: a = 10.580 Å, b = 5.627 Å, c = 10.273 Å, β = 109.30 °
Fe ×4 at 0.1838 0.2315 0.3085; neighbours 1 O at 1.89 Å, 5 F at 1.94–2.07 Å
Fe ×4 at 0.4438 0.7862 0.0689; neighbours 5 F at 1.90–2.12 Å, 1 O at 1.96 Å
Fe ×4 at 0.4415 0.4943 0.3044; neighbours 1 O at 1.89 Å, 5 F at 1.93–2.07 Å
O ×4 at 0.5486 0.5369 0.1903; neighbours 3 Fe at 1.89–1.96 Å
F ×4 at 0.5654 0.7292 0.4194; neighbours 2 Fe at 1.95 Å
F ×4 at 0.5737 0.9887 0.1914; neighbours 2 Fe at 1.90–1.99 Å
F ×4 at 0.3233 0.4675 0.4295; neighbours 3 Fe at 2.07–2.12 Å
F ×4 at 0.5338 0.2520 0.4351; neighbours 2 Fe at 1.93 Å
F ×4 at 0.3348 0.7440 0.1870; neighbours 2 Fe at 1.95 Å
F ×4 at 0.3086 0.2629 0.2078; neighbours 2 Fe at 1.93 Å
F ×4 at 0.3067 0.0224 0.4419; neighbours 2 Fe at 1.93–1.94 Å
Volume 144.3 Å³ per formula unit, formation energy -2.296 eV/atom